## Relaxed crystal structures (calculated, machine-learned potential, ±1.2 kcal/mol per atom)

### K2SbF5
Space group Cmcm (No. 63), 32 atoms in the conventional cell
Cell: a = 6.190 Å, b = 13.202 Å, c = 6.494 Å
K ×4 at 0.0000 0.7556 0.2500; neighbours 12 F at 2.81–3.25 Å
K ×4 at 0.0000 0.5628 0.7500; neighbours 9 F at 2.57–3.22 Å
Sb ×4 at 0.5000 0.5887 0.2500; neighbours 5 F at 1.94–2.07 Å
F ×16 at 0.7368 0.6191 0.4664; neighbours 1 Sb at 2.07 Å, 4 K at 2.57–3.22 Å
F ×4 at 0.0000 0.7644 0.7500; neighbours 1 Sb at 1.94 Å, 5 K at 2.66–3.25 Å
Volume 132.7 Å³ per formula unit, formation energy -515 kcal/mol

### Li2Cr3WO8
Space group C2/c (No. 15), 56 atoms in the conventional cell
Cell: a = 10.204 Å, b = 5.865 Å, c = 10.226 Å, β = 109.63 °
Li ×8 at 0.4372 0.7490 0.5561; neighbours 4 O at 1.95–2.01 Å
Cr ×8 at 0.7489 0.4972 0.2513; neighbours 6 O at 1.97–2.04 Å
Cr ×4 at 0.5000 0.7428 0.2500; neighbours 6 O at 1.97–2.03 Å
W ×4 at 0.7500 0.7500 0.5000; neighbours 6 O at 1.93–2.00 Å
O ×8 at 0.3688 0.7472 0.3534; neighbours 1 Li at 1.95 Å, 3 Cr at 1.97 Å
O ×8 at 0.3664 0.9717 0.1252; neighbours 1 W at 1.93 Å, 1 Li at 2.01 Å, 2 Cr at 2.03 Å
O ×8 at 0.8688 0.9821 0.6296; neighbours 1 Li at 1.96 Å, 2 Cr at 1.98 Å, 1 W at 2.00 Å
O ×8 at 0.6411 0.2459 0.1295; neighbours 1 Li at 1.96 Å, 2 Cr at 1.99 Å, 1 W at 1.99 Å
Volume 144.1 Å³ per formula unit, formation energy -738 kcal/mol

### Li9Co5Mn2O16
Space group Cm (No. 8), 64 atoms in the conventional cell
Cell: a = 37.608 Å, b = 2.806 Å, c = 4.876 Å, β = 92.98 °
Li ×2 at 0.4396 0.0000 0.8243; neighbours 6 O at 1.94–2.17 Å
Li ×2 at 0.3166 0.0000 0.4444; neighbours 6 O at 1.98–2.19 Å
Li ×2 at 0.1834 0.0000 0.0555; neighbours 6 O at 1.98–2.19 Å
Li ×2 at 0.0577 0.0000 0.6604; neighbours 6 O at 1.95–2.29 Å
Li ×2 at 0.4423 0.5000 0.3392; neighbours 6 O at 1.95–2.29 Å
Li ×2 at 0.3160 0.5000 0.9408; neighbours 6 O at 2.00–2.18 Å
Li ×2 at 0.1840 0.5000 0.5594; neighbours 6 O at 2.00–2.18 Å
Li ×2 at 0.0605 0.5000 0.1755; neighbours 6 O at 1.94–2.17 Å
Li ×2 at 0.5000 0.0000 0.4999; neighbours 6 O at 1.97–2.04 Å
Mn ×2 at 0.0000 0.0000 0.9999; neighbours 6 O at 1.84–1.92 Å, 2 Mn at 2.81 Å
Mn ×2 at 0.2500 0.5000 0.2501; neighbours 6 O at 1.91–1.94 Å, 2 Mn at 2.81 Å
Co ×2 at 0.3752 0.5000 0.6324; neighbours 6 O at 1.90–1.93 Å
Co ×2 at 0.1249 0.5000 0.8675; neighbours 6 O at 1.89–1.94 Å
Co ×2 at 0.3751 0.0000 0.1326; neighbours 6 O at 1.89–1.93 Å
Co ×2 at 0.2500 0.0000 0.7501; neighbours 6 O at 1.92 Å
Co ×2 at 0.1249 0.0000 0.3678; neighbours 6 O at 1.90–1.93 Å
O ×2 at 0.4718 0.0000 0.1486; neighbours 2 Mn at 1.92 Å, 4 Li at 1.94–2.04 Å
O ×2 at 0.3472 0.0000 0.7878; neighbours 3 Co at 1.93 Å, 3 Li at 1.98–2.00 Å
O ×2 at 0.2221 0.0000 0.4076; neighbours 1 Co at 1.93 Å, 2 Mn at 1.94 Å, 3 Li at 2.16–2.19 Å
O ×2 at 0.0988 0.0000 0.0236; neighbours 3 Co at 1.89 Å, 3 Li at 2.17–2.29 Å
O ×2 at 0.4702 0.5000 0.6880; neighbours 1 Mn at 1.84 Å, 5 Li at 1.95–2.04 Å
O ×2 at 0.3472 0.5000 0.2885; neighbours 3 Co at 1.93 Å, 3 Li at 1.99–2.01 Å
O ×2 at 0.2229 0.5000 0.9072; neighbours 1 Mn at 1.91 Å, 2 Co at 1.92 Å, 3 Li at 2.18 Å
O ×2 at 0.0985 0.5000 0.5246; neighbours 3 Co at 1.90 Å, 3 Li at 2.17–2.21 Å
O ×2 at 0.4015 0.0000 0.4753; neighbours 3 Co at 1.90 Å, 3 Li at 2.17–2.21 Å
O ×2 at 0.2780 0.0000 0.0925; neighbours 1 Co at 1.93 Å, 2 Mn at 1.94 Å, 3 Li at 2.16–2.19 Å
O ×2 at 0.1528 0.0000 0.7117; neighbours 3 Co at 1.93 Å, 3 Li at 1.98 Å
O ×2 at 0.0299 0.0000 0.3118; neighbours 1 Mn at 1.84 Å, 5 Li at 1.95–2.04 Å
O ×2 at 0.4012 0.5000 0.9767; neighbours 3 Co at 1.89 Å, 3 Li at 2.17–2.29 Å
O ×2 at 0.2772 0.5000 0.5931; neighbours 1 Mn at 1.91 Å, 2 Co at 1.92 Å, 3 Li at 2.18 Å
O ×2 at 0.1528 0.5000 0.2122; neighbours 3 Co at 1.93 Å, 3 Li at 1.99–2.01 Å
O ×2 at 0.0282 0.5000 0.8512; neighbours 2 Mn at 1.92 Å, 4 Li at 1.94–2.04 Å
Volume 257.0 Å³ per formula unit, formation energy -1375 kcal/mol

### Rb2Be2CuO6F8
Space group P1 (No. 1), 38 atoms in the conventional cell
Cell: a = 5.892 Å, b = 7.621 Å, c = 13.856 Å, α = 79.28 °, β = 88.37 °, γ = 84.14 °
Rb ×1 at 0.7807 0.6152 0.1979; neighbours 6 F at 2.68–3.34 Å, 4 O at 3.09–3.52 Å
Rb ×1 at 0.2503 0.5482 0.9257; neighbours 8 F at 2.73–3.48 Å, 3 O at 3.08–3.59 Å
Rb ×1 at 0.2454 0.9151 0.6460; neighbours 8 F at 2.67–3.32 Å, 4 O at 3.39–3.66 Å
Rb ×1 at 0.6969 0.9746 0.3812; neighbours 7 F at 2.68–3.22 Å, 4 O at 3.07–3.55 Å
Be ×1 at 0.7463 0.7454 0.8595; neighbours 4 F at 1.48–1.81 Å
Be ×1 at 0.3762 0.3647 0.1595; neighbours 3 F at 1.46 Å
Be ×1 at 0.2281 0.7451 0.3886; neighbours 4 F at 1.49–1.72 Å
Be ×1 at 0.7167 0.1512 0.5972; neighbours 4 F at 1.47–1.77 Å
Cu ×1 at 0.5322 0.9955 0.9664; neighbours 3 F at 1.74–2.32 Å, 2 O at 1.76–1.99 Å
Cu ×1 at 0.4674 0.4471 0.4991; neighbours 2 O at 1.79–2.03 Å, 4 F at 1.80–2.36 Å
O ×1 at 0.9723 0.1363 0.8706; neighbours 1 O at 1.23 Å
O ×1 at 0.9372 0.0285 0.1554; neighbours 1 O at 1.21 Å, 2 Rb at 3.32–3.37 Å
O ×1 at 0.0129 0.2778 0.3453; neighbours 1 O at 1.23 Å, 2 Rb at 3.07–3.18 Å
O ×1 at 0.1516 0.4782 0.7195; neighbours 1 O at 1.20 Å, 2 Rb at 3.08–3.39 Å
O ×1 at 0.9698 0.5381 0.6834; neighbours 1 O at 1.20 Å, 1 Rb at 3.39 Å
O ×1 at 0.1523 0.3611 0.3774; neighbours 2 O at 1.23–1.30 Å, 1 Rb at 3.52 Å
O ×1 at 0.8458 0.1359 0.0896; neighbours 1 O at 1.21 Å
O ×1 at 0.8099 0.2208 0.8238; neighbours 2 O at 1.23–1.30 Å
O ×1 at 0.6064 0.1833 0.8534; neighbours 1 O at 1.30 Å, 1 Cu at 1.99 Å, 1 Rb at 3.59 Å
O ×1 at 0.4123 0.8517 0.0642; neighbours 1 Cu at 1.76 Å, 2 Rb at 3.09–3.49 Å
O ×1 at 0.2601 0.2790 0.4559; neighbours 1 O at 1.30 Å, 1 Cu at 2.03 Å, 2 Rb at 3.46–3.55 Å
O ×1 at 0.6409 0.5953 0.5423; neighbours 1 Cu at 1.79 Å, 2 Rb at 3.35–3.66 Å
F ×1 at 0.5073 0.8446 0.8371; neighbours 1 Be at 1.54 Å, 1 Cu at 2.32 Å, 2 Rb at 2.91–3.04 Å
F ×1 at 0.4786 0.2615 0.2500; neighbours 1 Be at 1.46 Å, 2 Rb at 2.80–3.34 Å
F ×1 at 0.4490 0.6541 0.3492; neighbours 1 Be at 1.55 Å, 1 Cu at 2.36 Å, 2 Rb at 2.86–3.08 Å
F ×1 at 0.4834 0.2349 0.6280; neighbours 1 Be at 1.54 Å, 1 Cu at 2.17 Å, 1 Rb at 2.90 Å
F ×1 at 0.7081 0.9670 0.5749; neighbours 1 Be at 1.50 Å, 3 Rb at 2.68–3.31 Å
F ×1 at 0.2420 0.9276 0.4108; neighbours 1 Be at 1.49 Å, 3 Rb at 2.75–3.24 Å
F ×1 at 0.5227 0.4638 0.0867; neighbours 1 Be at 1.46 Å, 2 Rb at 2.68–2.73 Å
F ×1 at 0.7534 0.5470 0.8864; neighbours 1 Be at 1.48 Å, 2 Rb at 2.99 Å
F ×1 at 0.7688 0.8257 0.9732; neighbours 1 Cu at 1.80 Å, 1 Be at 1.81 Å, 2 Rb at 3.23–3.48 Å
F ×1 at 0.3137 0.1568 0.9873; neighbours 1 Cu at 1.74 Å, 1 Rb at 2.93 Å
F ×1 at 0.2266 0.6121 0.5031; neighbours 1 Be at 1.72 Å, 1 Cu at 1.80 Å, 1 Rb at 3.32 Å
F ×1 at 0.7162 0.2961 0.4811; neighbours 1 Be at 1.77 Å, 1 Cu at 1.81 Å, 1 Rb at 3.04 Å
F ×1 at 0.9484 0.8173 0.8053; neighbours 1 Be at 1.49 Å, 2 Rb at 2.82–2.88 Å
F ×1 at 0.1309 0.3973 0.1431; neighbours 1 Be at 1.46 Å, 2 Rb at 2.70–3.11 Å
F ×1 at 0.0182 0.7199 0.3360; neighbours 1 Be at 1.50 Å, 2 Rb at 2.68–2.72 Å
F ×1 at 0.9213 0.1863 0.6462; neighbours 1 Be at 1.47 Å, 1 Rb at 2.67 Å
Volume 304.1 Å³ per formula unit, formation energy -783 kcal/mol

### LaTiNO2
Space group P1 (No. 1), 20 atoms in the conventional cell
Cell: a = 5.573 Å, b = 5.580 Å, c = 7.817 Å, α = 89.79 °, β = 89.85 °, γ = 88.77 °
La ×1 at 0.9943 0.5005 0.7714; neighbours 7 O at 2.50–3.17 Å, 5 N at 2.58–2.99 Å
La ×1 at 0.9936 0.4996 0.2408; neighbours 9 O at 2.48–3.13 Å, 3 N at 2.56–2.70 Å
La ×1 at 0.5016 0.0048 0.2413; neighbours 9 O at 2.46–3.19 Å, 3 N at 2.50–2.78 Å
La ×1 at 0.4999 0.0066 0.7650; neighbours 7 O at 2.38–3.30 Å, 5 N at 2.61–3.00 Å
Ti ×1 at 0.4941 0.5133 0.0050; neighbours 4 N at 1.91–2.08 Å, 2 O at 1.99–2.09 Å
Ti ×1 at 0.4953 0.5062 0.5138; neighbours 1 N at 1.80 Å, 5 O at 2.00–2.11 Å
Ti ×1 at 0.0116 0.9963 0.0053; neighbours 3 N at 1.91–2.03 Å, 3 O at 2.00–2.10 Å
Ti ×1 at 0.0001 0.0021 0.5008; neighbours 6 O at 1.91–2.00 Å
N ×1 at 0.2373 0.2558 0.9959; neighbours 2 Ti at 1.94–2.05 Å, 4 La at 2.59–2.78 Å
N ×1 at 0.4596 0.5424 0.7411; neighbours 2 Ti at 1.80–2.08 Å, 4 La at 2.61–3.00 Å
N ×1 at 0.7580 0.7401 0.0010; neighbours 2 Ti at 1.96–2.03 Å, 4 La at 2.58–2.77 Å
N ×1 at 0.2548 0.7569 0.0467; neighbours 2 Ti at 1.91 Å, 4 La at 2.50–2.99 Å
O ×1 at 0.2678 0.2254 0.4949; neighbours 2 Ti at 1.96–2.04 Å, 4 La at 2.66–3.04 Å
O ×1 at 0.7408 0.2361 0.9518; neighbours 2 Ti at 2.04–2.09 Å, 4 La at 2.38–3.06 Å
O ×1 at 0.7731 0.2627 0.5454; neighbours 2 Ti at 1.94–2.05 Å, 4 La at 2.55–3.19 Å
O ×1 at 0.5532 0.4409 0.2511; neighbours 2 Ti at 1.99–2.11 Å, 4 La at 2.46–3.15 Å
O ×1 at 0.2333 0.7371 0.4450; neighbours 2 Ti at 2.00 Å, 4 La at 2.49–3.30 Å
O ×1 at 0.7357 0.7713 0.4893; neighbours 2 Ti at 1.98–2.03 Å, 4 La at 2.66–3.02 Å
O ×1 at 0.0443 0.9487 0.7400; neighbours 2 Ti at 1.91–2.10 Å, 4 La at 2.53–3.10 Å
O ×1 at 0.9515 0.0534 0.2545; neighbours 2 Ti at 1.96–2.00 Å, 4 La at 2.51–3.10 Å
Volume 60.8 Å³ per formula unit, formation energy -335 kcal/mol

### Sr2SmUO6
Space group Fm-3m (No. 225), 40 atoms in the conventional cell
Cell: a = 8.724 Å
Sr ×8 at 0.7500 0.7500 0.7500; neighbours 12 O at 3.09 Å
Sm ×4 at 0.0000 0.0000 0.0000; neighbours 6 O at 2.24 Å
U ×4 at 0.0000 0.5000 0.0000; neighbours 6 O at 2.12 Å
O ×24 at 0.7429 0.5000 0.5000; neighbours 1 U at 2.12 Å, 1 Sm at 2.24 Å, 4 Sr at 3.09 Å
Volume 166.0 Å³ per formula unit, formation energy -782 kcal/mol

### RbPO4
Space group P-1 (No. 2), 36 atoms in the conventional cell
Cell: a = 8.615 Å, b = 9.292 Å, c = 9.441 Å, α = 61.15 °, β = 67.01 °, γ = 70.35 °
Rb ×2 at 0.8681 0.5741 0.1848; neighbours 9 O at 2.83–3.65 Å
Rb ×2 at 0.2434 0.8000 0.9764; neighbours 10 O at 2.82–3.75 Å
Rb ×2 at 0.4052 0.8609 0.4911; neighbours 11 O at 2.81–3.66 Å
P ×2 at 0.9162 0.7976 0.3979; neighbours 4 O at 1.47–1.62 Å
P ×2 at 0.7440 0.7172 0.7565; neighbours 4 O at 1.48–1.62 Å
P ×2 at 0.9505 0.8995 0.7698; neighbours 4 O at 1.48–1.61 Å
O ×2 at 0.7840 0.5737 0.9090; neighbours 1 P at 1.48 Å, 3 Rb at 2.83–3.16 Å
O ×2 at 0.7514 0.8983 0.3577; neighbours 1 P at 1.49 Å, 3 Rb at 2.82–3.04 Å
O ×2 at 0.8921 0.9122 0.9342; neighbours 1 P at 1.48 Å, 3 Rb at 2.90–2.97 Å
O ×2 at 0.4958 0.9301 0.0531; neighbours 1 O at 1.20 Å, 3 Rb at 3.25–3.75 Å
O ×2 at 0.9764 0.0789 0.6184; neighbours 2 P at 1.60–1.62 Å, 2 Rb at 3.61 Å
O ×2 at 0.6439 0.4976 0.5697; neighbours 1 O at 1.21 Å, 2 Rb at 3.21–3.22 Å
O ×2 at 0.1018 0.7689 0.7425; neighbours 1 P at 1.49 Å, 4 Rb at 2.81–3.65 Å
O ×2 at 0.9699 0.3103 0.6904; neighbours 1 P at 1.47 Å, 2 Rb at 2.82 Å
O ×2 at 0.7902 0.8834 0.7342; neighbours 2 P at 1.61 Å, 1 Rb at 2.87 Å
O ×2 at 0.8828 0.6848 0.5969; neighbours 2 P at 1.61 Å, 1 Rb at 3.14 Å
O ×2 at 0.5760 0.3960 0.7016; neighbours 1 O at 1.21 Å, 3 Rb at 3.38–3.57 Å
O ×2 at 0.5686 0.7710 0.7363; neighbours 1 P at 1.48 Å, 3 Rb at 2.81–3.07 Å
Volume 99.8 Å³ per formula unit, formation energy -292 kcal/mol

### FeSiGe
Space group Cmce (No. 64), 48 atoms in the conventional cell
Cell: a = 10.200 Å, b = 7.895 Å, c = 8.007 Å
Fe ×8 at 0.7166 0.5000 0.0000; neighbours 4 Si at 2.35–2.43 Å, 4 Ge at 2.39–2.45 Å, 2 Fe at 3.08 Å
Fe ×8 at 0.5000 0.8047 0.6858; neighbours 4 Si at 2.34–2.54 Å, 4 Ge at 2.38–2.46 Å, 2 Fe at 3.08 Å
Si ×16 at 0.6278 0.2287 0.0446; neighbours 4 Fe at 2.34–2.54 Å, 3 Ge at 2.57–2.63 Å, 2 Si at 2.61 Å
Ge ×16 at 0.3735 0.5430 0.7273; neighbours 4 Fe at 2.38–2.46 Å, 2 Ge at 2.54–2.58 Å, 3 Si at 2.57–2.63 Å
Volume 40.3 Å³ per formula unit, formation energy -7 kcal/mol